## Crystal structures (computed, machine-learned potential, ±0.05 eV per atom)

### CaGd2S4
Space group I-42d (No. 122), 28 atoms in the conventional cell
Cell: a = 8.351 Å, c = 8.384 Å
Ca ×4; neighbours 8 S at 2.80–3.04 Å
Gd ×8; neighbours 8 S at 2.77–3.00 Å
S ×16; neighbours 4 Gd at 2.77–3.00 Å, 2 Ca at 2.80–3.04 Å
Volume 146.2 Å³ per formula unit, formation energy -16.75 eV per formula unit

### CaGdS2
Space group P4/mmm (No. 123), 4 atoms in the conventional cell
Cell: a = 3.949 Å, c = 5.601 Å
Ca ×1; neighbours 6 S at 2.79 Å
Gd ×1; neighbours 6 S at 2.79 Å
S ×1; neighbours 4 Gd at 2.79 Å, 2 Ca at 2.80 Å
S ×1; neighbours 4 Ca at 2.79 Å, 2 Gd at 2.80 Å
Volume 87.3 Å³ per formula unit, formation energy -9.28 eV per formula unit

### CaGdZn2
Space group Fm-3m (No. 225), 16 atoms in the conventional cell
Cell: a = 7.229 Å
Ca ×4; neighbours 8 Zn at 3.13 Å, 6 Gd at 3.61 Å
Gd ×4; neighbours 8 Zn at 3.13 Å, 6 Ca at 3.61 Å
Zn ×8; neighbours 4 Gd at 3.13 Å, 4 Ca at 3.13 Å
Volume 94.5 Å³ per formula unit, formation energy -1.00 eV per formula unit


## CaGdX2 (Fm-3m), X = Zn, Cd and Hg

| compound | a (Å) | volume per formula unit (Å³) | X–Ca distance (Å) | formation energy from the elements (eV per formula unit) |
| --- | --- | --- | --- | --- |
| CaGdZn2 | 7.229 | 94.5 | 3.13 | -1.00 |
| CaGdCd2 | 7.517 | 106.2 | 3.25 | -1.28 |
| CaGdHg2 | 7.407 | 101.6 | 3.21 | -2.48 |